# Lowest-energy products of mixtures of solids, 0 K (computed)

Er2S3 + Pm2S3: no products of lower energy found
3 TcO2 + 4 Ho ⟶ 3 Tc + 2 Ho2O3   -581 ± 6 kcal/mol
AlCl3 + ReCl4: no products of lower energy found
ZrCl4 + Ag: no products of lower energy found


2 SnF2 + NaF → NaSn2F5
Formation energies (kcal/mol): SnF2 -163; NaF -138; NaSn2F5 -471.
ΔE = 1×(-471) − 2×(-163) − 1×(-138) = -7 ± 1.3 kcal/mol

Er2O3 + Pr2O3: no products of lower energy found

2 PmCl3 + 2 Tm → Pm + PmCl2 + 2 TmCl2
Formation energies (kcal/mol): PmCl3 -231.9; Tm 0.0; Pm 0.0; PmCl2 -168.0; TmCl2 -173.4.
ΔE = 1×(0.0) + 1×(-168.0) + 2×(-173.4) − 2×(-231.9) − 2×(0.0) ≈ -51 ± 5 kcal/mol

Tl2O3 + 6 Na → 2 Tl + 3 Na2O
Formation energies (kcal/mol): Tl2O3 -98; Na 0; Tl 0; Na2O -99.
ΔE = 2×(0) + 3×(-99) − 1×(-98) − 6×(0) = -199 ± 5 kcal/mol